Crystal structure (computed, machine-learned potential, ±1.2 kcal/mol per atom)

Co2Sn
Space group P6_3/mmc (No. 194), 6 atoms in the conventional cell
Cell: a = 4.284 Å, c = 5.178 Å
Co ×2 at 0.6667 0.3333 0.2500
Co ×2 at 0.0000 0.0000 0.5000
Sn ×2 at 0.3333 0.6667 0.2500
Volume 41.2 Å³ per formula unit, formation energy 5 kcal/mol